## Crystal structures of Zn2Bi3O8 (computed, ±7 meV/atom)

a) C2, 183.7 Å³ per formula unit, energy above the lowest 95 meV/atom
   Zn: 4 O at 1.96–2.07 Å
   Bi: 6 O at 2.06–2.45 Å
   O: 1 Zn at 1.96–2.07 Å, 2 to 3 Bi at 2.06–2.45 Å

b) P1, 178.0 Å³ per formula unit, energy above the lowest 0 meV/atom
   Zn: 4 to 5 O at 1.90–2.13 Å
   Bi: 5 to 7 O at 2.00–2.79 Å
   O: 1 to 3 Bi at 2.00–2.79 Å, 0 to 2 Zn at 1.90–2.13 Å

---

## Crystal structures of Zn2BiWO6 (±6 kJ/mol)

1) P1, 146.3 Å³ per formula unit, energy above the lowest 46.1 kJ/mol; a = 5.236 Å, b = 5.285 Å, c = 5.532 Å, α = 107.1 °, β = 90.7 °, γ = 91.8 °
   Zn: 4 to 5 O at 1.93–2.26 Å
   Bi: 5 O at 2.14–2.76 Å
   W: 5 O at 1.75–1.99 Å
   O: 0 to 1 W at 1.75–1.99 Å, 1 to 2 Zn at 1.93–2.26 Å, 0 to 1 Bi at 2.14–2.76 Å
2) P2_1/c, 119.1 Å³ per formula unit, energy above the lowest 0.0 kJ/mol; a = 5.408 Å, b = 5.452 Å, c = 9.569 Å, β = 122.4 °
   Zn: 4 O at 1.95–2.05 Å
   Bi: 6 O at 2.30–2.44 Å
   W: 6 O at 1.91–2.05 Å
   O: 1 to 2 Zn at 1.95–2.05 Å, 1 W at 1.91–2.05 Å, 1 Bi at 2.30–2.44 Å

---

## Crystal structures of Zn2Co3O8 (±2 kcal/mol)

1) C2/m, 126.9 Å³ per formula unit, relative energy 8.0 kcal/mol
   Zn: 5 O at 1.96–2.10 Å
   Co: 6 O at 1.87 Å
   Co: 6 O at 1.82–1.89 Å
   O: 2 Co at 1.82 Å, 1 Zn at 1.96 Å
   O: 3 Co at 1.88 Å
   O: 2 Co at 1.87 Å, 2 Zn at 2.02–2.10 Å

2) P6_3mc, 127.5 Å³ per formula unit, relative energy 0.0 kcal/mol
   Zn: 6 O at 2.05–2.11 Å
   Zn: 4 O at 1.91–1.96 Å
   Co: 6 O at 1.82–1.93 Å
   O: 2 Co at 1.82 Å, 1 Zn at 2.05 Å
   O: 2 Co at 1.89 Å, 2 Zn at 1.91–2.11 Å
   O: 3 Co at 1.88 Å
   O: 3 Co at 1.93 Å, 1 Zn at 1.96 Å